Zn3In polymorphs (computed, from a machine-learned potential, ±0.6 kcal/mol)

1) I4/mmm, 69.4 Å³ per formula unit, relative energy 0.8 kcal/mol
   Zn: 8 Zn at 2.91 Å, 4 In at 2.91 Å
   Zn: 8 Zn at 2.91 Å, 4 In at 2.91 Å
   In: 12 Zn at 2.91 Å

2) Cmcm, 71.4 Å³ per formula unit, relative energy 0.0 kcal/mol
   Zn: 6 Zn at 2.63–2.80 Å, 4 In at 2.84–3.06 Å
   Zn: 7 Zn at 2.57–2.80 Å, 3 In at 2.98–3.17 Å
   In: 10 Zn at 2.84–3.17 Å

Isostructural M2ZnIn, M = Ce, Nd, Pm, Eu, Dy, Ho, Er, Tm and Yb, Fm-3m (No. 225) (±0.05 eV/atom)

compound  a (Å)  shortest distance from M (Å)  formation energy from the elements (eV/atom)
Ce2ZnIn   7.586  3.28                          -0.442
Nd2ZnIn   7.489  3.24                          -0.480
Pm2ZnIn   7.446  3.22                          -0.483
Eu2ZnIn   7.776  3.37                          -0.386
Dy2ZnIn   7.276  3.15                          -0.489
Ho2ZnIn   7.240  3.13                          -0.494
Er2ZnIn   7.212  3.12                          -0.481
Tm2ZnIn   7.193  3.11                          -0.471
Yb2ZnIn   7.435  3.22                          -0.394

Relaxed crystal structures

### ZnIn3
Space group Fm-3m (No. 225), 16 atoms in the conventional cell
Cell: a = 7.216 Å
Zn ×4 at 0.5000 0.0000 0.5000; neighbours 8 In at 3.12 Å
In ×8 at 0.2500 0.7500 0.7500; neighbours 4 In at 3.12 Å, 4 Zn at 3.12 Å
In ×4 at 0.0000 0.0000 0.5000; neighbours 8 In at 3.12 Å
Volume 93.9 Å³ per formula unit, formation energy 0.095 eV/atom
Same arrangement of atoms: Tl3Si, PbBi3

---

### Cr3As
Space group Fm-3m (No. 225), 16 atoms in the conventional cell
Cell: a = 5.815 Å
Cr ×8 at 0.7500 0.7500 0.2500; neighbours 10 Cr at 2.52–2.91 Å, 4 As at 2.52 Å
Cr ×4 at 0.5000 0.5000 0.5000; neighbours 8 Cr at 2.52 Å, 6 As at 2.91 Å
As ×4 at 0.5000 0.5000 0.0000; neighbours 14 Cr at 2.52–2.91 Å
Volume 49.2 Å³ per formula unit, formation energy 0.071 eV/atom
Same arrangement of atoms: Pt3Sb, Yb3Os, Sr3Mo, LiZn3

---

### Na10Hf4Sn4Si9S3O48
Space group P1 (No. 1), 234 atoms in the conventional cell
Cell: a = 8.908 Å, b = 15.413 Å, c = 22.437 Å, α = 90.23 °, β = 90.11 °, γ = 90.07 °
Na: neighbours 4 to 8 O at 2.22–3.05 Å
Hf: neighbours 6 O at 1.96–2.34 Å
Si: neighbours 4 O at 1.59–1.65 Å
Sn: neighbours 6 O at 1.92–2.33 Å
S: neighbours 4 O at 1.45–1.49 Å
O: neighbours 0 to 1 S at 1.45–1.49 Å, 0 to 1 Hf at 1.96–2.34 Å, 0 to 3 Na at 2.22–3.05 Å, 0 to 1 Sn at 1.92–2.33 Å, 0 to 1 Si at 1.59–1.65 Å
Volume 1026.8 Å³ per formula unit, formation energy −2.657 eV/atom

---

### K2CuH14C4N6O8
Space group P2_1/c (No. 14), 70 atoms in the conventional cell
Cell: a = 3.775 Å, b = 13.197 Å, c = 14.070 Å, β = 102.73 °
K ×4 at 0.6959 0.9048 0.1401; neighbours 7 O at 2.65–3.22 Å, 1 N at 3.59 Å
Cu ×2 at 0.0000 0.5000 0.0000; neighbours 4 N at 1.96 Å
H ×4 at 0.2111 0.4877 0.8351; neighbours 1 N at 1.01 Å
H ×4 at 0.2767 0.7810 0.8825; neighbours 1 N at 1.01 Å
H ×4 at 0.8985 0.6638 0.0961; neighbours 1 N at 1.02 Å
H ×4 at 0.9133 0.8995 0.9322; neighbours 1 O at 0.98 Å
H ×4 at 0.7399 0.9030 0.8213; neighbours 1 O at 0.97 Å
H ×4 at 0.4974 0.7617 0.7409; neighbours 1 O at 0.99 Å
H ×4 at 0.4133 0.8447 0.6615; neighbours 1 O at 0.97 Å
C ×4 at 0.2452 0.6305 0.8538; neighbours 1 O at 1.27 Å, 2 N at 1.31–1.39 Å
C ×4 at 0.0974 0.7242 0.9964; neighbours 1 O at 1.27 Å, 2 N at 1.32–1.38 Å
N ×4 at 0.1749 0.5403 0.8846; neighbours 1 H at 1.01 Å, 1 C at 1.31 Å, 1 Cu at 1.96 Å, 1 K at 3.59 Å
N ×4 at 0.2161 0.7148 0.9107; neighbours 1 H at 1.01 Å, 2 C at 1.38 Å
N ×4 at 0.0190 0.6422 0.0415; neighbours 1 H at 1.02 Å, 1 C at 1.32 Å, 1 Cu at 1.96 Å
O ×4 at 0.3372 0.6489 0.7742; neighbours 1 C at 1.27 Å, 2 K at 2.65–2.81 Å
O ×4 at 0.0762 0.8142 0.0262; neighbours 1 C at 1.27 Å, 2 K at 2.66–2.80 Å
O ×4 at 0.8148 0.9459 0.8786; neighbours 2 H at 0.97 Å, 2 K at 2.73–2.75 Å
O ×4 at 0.6020 0.8220 0.7160; neighbours 2 H at 0.97 Å, 1 K at 3.22 Å
Volume 341.9 Å³ per formula unit, formation energy −0.829 eV/atom

Relaxed crystal structures (±0.05 eV per atom)

### Zn4InS6
Space group C2/m (No. 12), 22 atoms in the conventional cell
Cell: a = 6.636 Å, b = 3.831 Å, c = 17.919 Å, β = 97.25 °
Zn ×4 at 0.9042 0.5000 0.7087; neighbours 4 S at 2.34 Å
Zn ×4 at 0.2022 0.0000 0.1163; neighbours 4 S at 2.32–2.35 Å
In ×2 at 0.0000 0.0000 0.5000; neighbours 6 S at 2.60 Å
S ×4 at 0.8597 0.5000 0.5773; neighbours 1 Zn at 2.34 Å, 3 In at 2.60 Å
S ×4 at 0.2479 0.0000 0.2485; neighbours 4 Zn at 2.34 Å
S ×4 at 0.9781 0.5000 0.9240; neighbours 3 Zn at 2.32 Å
Volume 225.9 Å³ per formula unit, formation energy -9.01 eV per formula unit

---

### TiAu2Zn
Space group Fm-3m (No. 225), 16 atoms in the conventional cell
Cell: a = 6.343 Å
Ti ×4 at 0.0000 0.0000 0.0000; neighbours 8 Au at 2.75 Å, 6 Zn at 3.17 Å
Zn ×4 at 0.5000 0.5000 0.5000; neighbours 8 Au at 2.75 Å, 6 Ti at 3.17 Å
Au ×8 at 0.2500 0.2500 0.7500; neighbours 4 Zn at 2.75 Å, 4 Ti at 2.75 Å, 6 Au at 3.17 Å
Volume 63.8 Å³ per formula unit, formation energy -1.51 eV per formula unit
Same arrangement of atoms: BeTaOs2, Zr2IrCu, NbNi2Sn, MgSc2Os

---

### MgSc2S4
Space group P-1 (No. 2), 28 atoms in the conventional cell
Cell: a = 6.824 Å, b = 7.894 Å, c = 12.266 Å, α = 99.15 °, β = 95.30 °, γ = 90.09 °
Mg ×2 at 0.8669 0.7987 0.6968; neighbours 4 S at 2.39–2.43 Å
Mg ×2 at 0.7508 0.6248 0.9996; neighbours 6 S at 2.60–2.70 Å
Sc ×2 at 0.8605 0.2964 0.6894; neighbours 4 S at 2.40–2.46 Å
Sc ×2 at 0.7572 0.1238 0.9992; neighbours 6 S at 2.57–2.65 Å
Sc ×2 at 0.6331 0.4474 0.3065; neighbours 4 S at 2.40–2.46 Å
Sc ×2 at 0.6328 0.9588 0.3126; neighbours 4 S at 2.42–2.45 Å
S ×2 at 0.8961 0.3457 0.8886; neighbours 2 Sc at 2.40–2.61 Å, 2 Mg at 2.64 Å
S ×2 at 0.8987 0.8489 0.8948; neighbours 2 Mg at 2.39–2.60 Å, 2 Sc at 2.57 Å
S ×2 at 0.8180 0.2223 0.3812; neighbours 2 Sc at 2.42 Å, 1 Mg at 2.43 Å
S ×2 at 0.8107 0.7189 0.3778; neighbours 3 Sc at 2.45 Å
S ×2 at 0.6896 0.0252 0.6189; neighbours 2 Sc at 2.42 Å, 1 Mg at 2.43 Å
S ×2 at 0.6874 0.5336 0.6225; neighbours 2 Sc at 2.42 Å, 1 Mg at 2.43 Å
S ×2 at 0.5971 0.9085 0.1117; neighbours 3 Sc at 2.42–2.65 Å, 1 Mg at 2.70 Å
S ×2 at 0.6042 0.3981 0.1072; neighbours 2 Sc at 2.40–2.62 Å, 2 Mg at 2.63 Å
Volume 162.4 Å³ per formula unit, formation energy -13.09 eV per formula unit

---

### Co4N
Space group Pm-3m (No. 221), 5 atoms in the conventional cell
Cell: a = 3.719 Å
Co ×3 at 0.0000 0.5000 0.5000; neighbours 2 N at 1.86 Å, 12 Co at 2.63 Å
Co ×1 at 0.0000 0.0000 0.0000; neighbours 12 Co at 2.63 Å
N ×1 at 0.5000 0.5000 0.5000; neighbours 6 Co at 1.86 Å
Volume 51.4 Å³ per formula unit, formation energy 0.31 eV per formula unit
Same arrangement of atoms: Ni4N

---

### Li11TiAs5
Space group Cm (No. 8), 34 atoms in the conventional cell
Cell: a = 14.168 Å, b = 4.223 Å, c = 10.557 Å, β = 118.42 °
Li ×2 at 0.1957 0.0000 0.0883; neighbours 4 As at 2.53–2.84 Å, 6 Li at 2.63–3.06 Å
Li ×2 at 0.0945 0.5000 0.1503; neighbours 4 As at 2.58–2.72 Å, 7 Li at 2.69–3.15 Å, 1 Ti at 3.04 Å
Li ×2 at 0.5983 0.0000 0.6472; neighbours 4 As at 2.65–2.72 Å, 7 Li at 2.71–3.06 Å
Li ×2 at 0.6283 0.0000 0.9206; neighbours 8 Li at 2.62–2.98 Å, 3 As at 2.73–2.93 Å
Li ×2 at 0.4949 0.5000 0.7520; neighbours 4 As at 2.55–2.72 Å, 6 Li at 2.83–3.06 Å, 1 Ti at 3.14 Å
Li ×2 at 0.5168 0.5000 0.2588; neighbours 4 As at 2.59–2.81 Å, 7 Li at 2.86–3.05 Å
Li ×2 at 0.4147 0.0000 0.3590; neighbours 4 As at 2.56–2.63 Å, 5 Li at 2.85–3.06 Å, 2 Ti at 3.09 Å
Li ×2 at 0.8963 0.5000 0.8391; neighbours 8 Li at 2.56–3.15 Å, 4 As at 2.65–2.78 Å
Li ×2 at 0.3772 0.0000 0.0688; neighbours 8 Li at 2.56–2.94 Å, 5 As at 2.69–3.07 Å
Li ×2 at 0.7977 0.0000 0.8816; neighbours 3 As at 2.46–2.48 Å, 6 Li at 2.62–2.74 Å
Li ×2 at 0.6961 0.5000 0.5693; neighbours 4 As at 2.62–2.65 Å, 4 Li at 2.85–3.05 Å, 2 Ti at 3.16 Å
Ti ×2 at 0.2949 0.5000 0.4430; neighbours 4 As at 2.41–2.55 Å, 6 Li at 3.04–3.16 Å
As ×2 at 0.9954 0.0000 0.9996; neighbours 10 Li at 2.46–2.99 Å
As ×2 at 0.3878 0.0000 0.5824; neighbours 2 Ti at 2.55 Å, 6 Li at 2.56–2.72 Å
As ×2 at 0.3053 0.5000 0.2165; neighbours 1 Ti at 2.46 Å, 9 Li at 2.59–3.07 Å
As ×2 at 0.6930 0.5000 0.8175; neighbours 11 Li at 2.48–2.84 Å
As ×2 at 0.6130 0.0000 0.4059; neighbours 1 Ti at 2.41 Å, 7 Li at 2.58–2.65 Å
Volume 277.8 Å³ per formula unit, formation energy -13.69 eV per formula unit

---

### Y6Co2In
Space group Immm (No. 71), 36 atoms in the conventional cell
Cell: a = 9.484 Å, b = 9.561 Å, c = 10.036 Å
Y ×8 at 0.0000 0.2099 0.2324; neighbours 2 Co at 2.84–3.19 Å, 2 In at 3.08–3.35 Å, 10 Y at 3.39–4.66 Å
Y ×8 at 0.2863 0.1875 0.0000; neighbours 3 Co at 2.92–3.28 Å, 2 In at 3.25–3.61 Å, 10 Y at 3.51–4.05 Å
Y ×8 at 0.8004 0.5000 0.8146; neighbours 3 Co at 2.79–2.89 Å, 10 Y at 3.39–3.79 Å, 1 In at 3.40 Å
In ×2 at 0.0000 0.0000 0.5000; neighbours 12 Y at 3.35–3.61 Å
In ×2 at 0.0000 0.0000 0.0000; neighbours 8 Y at 3.08–3.25 Å
Co ×4 at 0.0000 0.3798 0.0000; neighbours 1 Co at 2.30 Å, 8 Y at 2.84–3.28 Å
Co ×4 at 0.5000 0.0000 0.1107; neighbours 1 Co at 2.22 Å, 8 Y at 2.79–3.19 Å
Volume 227.5 Å³ per formula unit, formation energy -2.71 eV per formula unit

---

### AgHg2AsO4
Space group Pbam (No. 55), 32 atoms in the conventional cell
Cell: a = 8.661 Å, b = 9.551 Å, c = 6.234 Å
Ag ×4 at 0.5280 0.3547 0.5000; neighbours 2 O at 2.29 Å
Hg ×8 at 0.2421 0.9699 0.2899; neighbours 3 O at 2.24–2.34 Å, 1 Hg at 2.62 Å
As ×4 at 0.4628 0.2127 0.0000; neighbours 4 O at 1.68–1.70 Å
O ×4 at 0.1769 0.5871 0.0000; neighbours 1 As at 1.70 Å, 2 Hg at 2.24 Å
O ×8 at 0.9384 0.6946 0.2305; neighbours 1 As at 1.68 Å, 1 Ag at 2.29 Å, 1 Hg at 2.34 Å
O ×4 at 0.3826 0.3737 0.0000; neighbours 1 As at 1.69 Å, 2 Hg at 2.30 Å
Volume 128.9 Å³ per formula unit, formation energy -7.29 eV per formula unit

---

### Li2Ga7
Space group Cm (No. 8), 36 atoms in the conventional cell
Cell: a = 12.185 Å, b = 8.391 Å, c = 7.382 Å, β = 115.39 °
Li ×2 at 0.6188 0.5000 0.4882; neighbours 9 Ga at 2.85–2.99 Å, 1 Li at 3.08 Å
Li ×4 at 0.1835 0.7026 0.1122; neighbours 9 Ga at 2.77–2.96 Å
Li ×2 at 0.3818 0.5000 0.5416; neighbours 9 Ga at 2.81–3.04 Å, 1 Li at 3.08 Å
Ga ×4 at 0.9410 0.7577 0.2894; neighbours 6 Ga at 2.53–2.77 Å, 3 Li at 2.85–3.04 Å
Ga ×2 at 0.2035 0.5000 0.8134; neighbours 6 Ga at 2.50–2.70 Å, 2 Li at 2.88 Å
Ga ×4 at 0.0550 0.2440 0.7049; neighbours 6 Ga at 2.54–2.77 Å, 3 Li at 2.77–2.90 Å
Ga ×2 at 0.7972 0.5000 0.1798; neighbours 6 Ga at 2.53–2.68 Å, 2 Li at 2.79 Å
Ga ×4 at 0.8315 0.6573 0.5119; neighbours 6 Ga at 2.48–2.66 Å, 3 Li at 2.85–2.96 Å
Ga ×2 at 0.9864 0.5000 0.8276; neighbours 6 Ga at 2.44–2.69 Å, 2 Li at 2.96 Å
Ga ×4 at 0.1657 0.3400 0.4895; neighbours 6 Ga at 2.48–2.69 Å, 3 Li at 2.83–2.91 Å
Ga ×2 at 0.0100 0.5000 0.1732; neighbours 6 Ga at 2.44–2.66 Å, 2 Li at 2.90 Å
Ga ×2 at 0.5782 0.5000 0.9231; neighbours 4 Ga at 2.53–2.62 Å, 3 Li at 2.81–2.88 Å
Ga ×2 at 0.4189 0.5000 0.0733; neighbours 4 Ga at 2.50–2.62 Å, 1 Li at 2.99 Å
Volume 170.5 Å³ per formula unit, formation energy -1.81 eV per formula unit